## Relaxed crystal structures (calculated, ±1.2 kcal/mol per atom)

### La7SmTiV7O24
Space group R3m (No. 160), 120 atoms in the conventional cell
Cell: a = 11.000 Å, c = 13.479 Å
La ×9 at 0.8357 0.6714 0.4171
La ×9 at 0.6689 0.8344 0.5831
La ×3 at 0.0000 0.0000 0.7490
Sm ×3 at 0.0000 0.0000 0.2510
Ti ×3 at 0.0000 0.0000 0.0010
V ×9 at 0.8335 0.1665 0.1669
V ×9 at 0.1665 0.3331 0.3331
V ×3 at 0.0000 0.0000 0.4999
O ×9 at 0.0816 0.1632 0.9167
O ×18 at 0.2487 0.9993 0.7501
O ×9 at 0.9170 0.8340 0.5837
O ×9 at 0.2500 0.5000 0.7461
O ×18 at 0.4130 0.3342 0.5833
O ×9 at 0.0847 0.1693 0.4196
Volume 470.8 Å³ per formula unit, formation energy -2994 kcal/mol
Same arrangement of atoms: Sr7CaCoFe7O24, BaSr7MnFe7O24, Sr7CaMnFe7O24, SrCa7Mn7FeO24

### Si3N4
Space group Fd-3m (No. 227), 56 atoms in the conventional cell, origin choice 2
Cell: a = 7.707 Å
Si ×16 at 0.7500 0.7500 0.5000
Si ×8 at 0.6250 0.6250 0.1250
N ×32 at 0.2425 0.2425 0.7425
Volume 57.2 Å³ per formula unit, formation energy -181 kcal/mol
Same arrangement of atoms: In3S4, Co3Se4, Zr3N4, Sn3N4

### Nd3Ru4Al12
Space group P6_3/mmc (No. 194), 38 atoms in the conventional cell
Cell: a = 8.831 Å, c = 9.577 Å
Nd ×6 at 0.3834 0.1917 0.7500
Al ×4 at 0.6667 0.3333 0.5078
Al ×12 at 0.3245 0.1622 0.0756
Al ×6 at 0.1239 0.5620 0.7500
Al ×2 at 0.0000 0.0000 0.7500
Ru ×6 at 0.0000 0.5000 0.5000
Ru ×2 at 0.0000 0.0000 0.5000
Volume 323.4 Å³ per formula unit, formation energy -292 kcal/mol
Same arrangement of atoms: Sm3Os4Al12, Ho3Ru4Al12, Y3Os4Al12, Ho3Os4Al12

---

## Relaxed crystal structures (±0.05 eV/atom)

### Co7CuLa5Sm3O24
Space group P1 (No. 1), 40 atoms in the conventional cell
Cell: a = 7.572 Å, b = 7.574 Å, c = 7.587 Å, α = 89.98 °, β = 90.00 °, γ = 89.93 °
La ×1 at 0.7489 0.2394 0.7290; neighbours 12 O at 2.38–3.25 Å
La ×1 at 0.7501 0.2294 0.2356; neighbours 12 O at 2.38–3.23 Å
La ×1 at 0.7489 0.7311 0.7362; neighbours 12 O at 2.39–3.24 Å
La ×1 at 0.7502 0.7355 0.2325; neighbours 12 O at 2.38–3.14 Å
La ×1 at 0.2504 0.7664 0.7652; neighbours 12 O at 2.37–3.12 Å
Sm ×1 at 0.2502 0.2684 0.7808; neighbours 12 O at 2.33–3.23 Å
Sm ×1 at 0.2510 0.2777 0.2681; neighbours 12 O at 2.32–3.21 Å
Sm ×1 at 0.2509 0.7682 0.2738; neighbours 12 O at 2.29–3.19 Å
Co ×1 at 0.0037 0.0005 0.0012; neighbours 6 O at 1.91–1.96 Å
Co ×1 at 0.0042 0.0030 0.4986; neighbours 6 O at 1.91–1.96 Å
Co ×1 at 0.0029 0.4998 0.0027; neighbours 6 O at 1.86–1.95 Å
Co ×1 at 0.0040 0.4990 0.5000; neighbours 6 O at 1.91–1.95 Å
Co ×1 at 0.4963 0.0006 0.0014; neighbours 6 O at 1.89–1.96 Å
Co ×1 at 0.4958 0.0030 0.4985; neighbours 6 O at 1.91–1.96 Å
Co ×1 at 0.4956 0.4990 0.5001; neighbours 6 O at 1.88–1.96 Å
Cu ×1 at 0.4983 0.5002 0.0034; neighbours 6 O at 1.96–1.99 Å
O ×1 at 0.7506 0.0376 0.9690; neighbours 2 Co at 1.95 Å, 4 La at 2.38–3.04 Å
O ×1 at 0.7501 0.9733 0.5339; neighbours 2 Co at 1.96 Å, 4 La at 2.39–2.98 Å
O ×1 at 0.7561 0.4683 0.0326; neighbours 1 Co at 1.90 Å, 1 Cu at 1.98 Å, 4 La at 2.38–3.00 Å
O ×1 at 0.7504 0.5293 0.4695; neighbours 2 Co at 1.95 Å, 4 La at 2.38–2.95 Å
O ×1 at 0.2495 0.9535 0.0352; neighbours 2 Co at 1.91 Å, 3 Sm at 2.29–3.07 Å, 1 La at 2.49 Å
O ×1 at 0.2500 0.0300 0.4486; neighbours 2 Co at 1.91 Å, 3 Sm at 2.32–3.10 Å, 1 La at 3.12 Å
O ×1 at 0.2444 0.5248 0.9634; neighbours 1 Co at 1.86 Å, 1 Cu at 1.96 Å, 1 La at 2.37 Å, 3 Sm at 2.39–2.99 Å
O ×1 at 0.2493 0.4539 0.5365; neighbours 2 Co at 1.91 Å, 3 Sm at 2.33–3.10 Å, 1 La at 2.94 Å
O ×1 at 0.0472 0.2489 0.0373; neighbours 2 Co at 1.93–1.95 Å, 2 Sm at 2.34–2.48 Å, 2 La at 2.71–3.25 Å
O ×1 at 0.9716 0.2508 0.4591; neighbours 2 Co at 1.92 Å, 2 La at 2.39–2.65 Å, 2 Sm at 2.57–3.23 Å
O ×1 at 0.9641 0.7505 0.9662; neighbours 2 Co at 1.94 Å, 3 La at 2.39–2.65 Å, 1 Sm at 3.19 Å
O ×1 at 0.0399 0.7506 0.5281; neighbours 2 Co at 1.94 Å, 3 La at 2.41–3.14 Å, 1 Sm at 2.51 Å
O ×1 at 0.4543 0.2433 0.0374; neighbours 1 Co at 1.89 Å, 1 Cu at 1.99 Å, 2 Sm at 2.34–2.49 Å, 2 La at 2.70–3.23 Å
O ×1 at 0.5278 0.2503 0.4582; neighbours 2 Co at 1.91 Å, 2 La at 2.39–2.65 Å, 2 Sm at 2.55–3.23 Å
O ×1 at 0.5345 0.7567 0.9662; neighbours 1 Co at 1.89 Å, 1 Cu at 1.98 Å, 3 La at 2.39–2.64 Å, 1 Sm at 3.17 Å
O ×1 at 0.4612 0.7514 0.5295; neighbours 2 Co at 1.94 Å, 3 La at 2.40–3.14 Å, 1 Sm at 2.51 Å
O ×1 at 0.0435 0.0407 0.7493; neighbours 2 Co at 1.95 Å, 1 Sm at 2.34 Å, 3 La at 2.60–3.24 Å
O ×1 at 0.9678 0.9625 0.2495; neighbours 2 Co at 1.92 Å, 2 La at 2.39–2.61 Å, 2 Sm at 2.61–3.21 Å
O ×1 at 0.9703 0.4646 0.7504; neighbours 2 Co at 1.93 Å, 3 La at 2.40–3.12 Å, 1 Sm at 2.60 Å
O ×1 at 0.0474 0.5347 0.2517; neighbours 2 Co at 1.93 Å, 2 Sm at 2.35–2.48 Å, 2 La at 2.72–3.23 Å
O ×1 at 0.4573 0.0418 0.7487; neighbours 2 Co at 1.94–1.96 Å, 1 Sm at 2.34 Å, 3 La at 2.61–3.23 Å
O ×1 at 0.5316 0.9613 0.2501; neighbours 2 Co at 1.93 Å, 2 La at 2.38–2.62 Å, 2 Sm at 2.59–3.20 Å
O ×1 at 0.5268 0.4662 0.7446; neighbours 1 Co at 1.89 Å, 1 Cu at 1.99 Å, 3 La at 2.41–3.09 Å, 1 Sm at 2.59 Å
O ×1 at 0.4531 0.5338 0.2579; neighbours 1 Co at 1.88 Å, 1 Cu at 1.98 Å, 2 Sm at 2.35–2.47 Å, 2 La at 2.73–3.22 Å
Volume 435.1 Å³ per formula unit, formation energy -2.512 eV/atom

---

### VO2
Space group C2/m (No. 12), 6 atoms in the conventional cell
Cell: a = 4.886 Å, b = 3.018 Å, c = 4.444 Å, β = 91.16 °
V ×2 at 0.0000 0.0000 0.5000; neighbours 6 O at 1.85–1.98 Å, 4 V at 2.87 Å
O ×4 at 0.3201 0.0000 0.2858; neighbours 3 V at 1.85–1.98 Å
Volume 32.8 Å³ per formula unit, formation energy -2.297 eV/atom

---

### MoW3Te4Se2S2
Space group P3m1 (No. 156), 12 atoms in the conventional cell
Cell: a = 3.356 Å, c = 36.066 Å
Te ×1 at 0.6667 0.3333 0.3329; neighbours 3 W at 2.69 Å
Te ×1 at 0.6667 0.3333 0.7071; neighbours 3 W at 2.69 Å
Te ×1 at 0.6667 0.3333 0.2292; neighbours 3 W at 2.69 Å
Te ×1 at 0.6667 0.3333 0.6035; neighbours 3 W at 2.69 Å
Mo ×1 at 0.6667 0.3333 0.4683; neighbours 6 Se at 2.54 Å
W ×1 at 0.6667 0.3333 0.0983; neighbours 6 S at 2.45 Å
W ×1 at 0.0000 0.0000 0.2810; neighbours 6 Te at 2.69 Å, 6 W at 3.36 Å
W ×1 at 0.0000 0.0000 0.6554; neighbours 6 Te at 2.69 Å, 6 W at 3.36 Å
Se ×1 at 0.0000 0.0000 0.4228; neighbours 3 Mo at 2.54 Å
Se ×1 at 0.0000 0.0000 0.5137; neighbours 3 Mo at 2.54 Å
S ×1 at 0.0000 0.0000 0.0566; neighbours 3 W at 2.45 Å
S ×1 at 0.0000 0.0000 0.1401; neighbours 3 W at 2.45 Å
Volume 351.8 Å³ per formula unit, formation energy -0.400 eV/atom

---

### AuC
Space group P6_3mc (No. 186), 4 atoms in the conventional cell
Cell: a = 3.272 Å, c = 6.103 Å
Au ×2 at 0.3333 0.6667 0.0120; neighbours 4 C at 2.10–2.14 Å, 6 Au at 3.27 Å
C ×2 at 0.3333 0.6667 0.3630; neighbours 4 Au at 2.10–2.14 Å
Volume 28.3 Å³ per formula unit, formation energy 2.089 eV/atom

---

### Tb5Pt2Sb
Space group I4/mcm (No. 140), 32 atoms in the conventional cell
Cell: a = 7.782 Å, c = 13.272 Å
Tb ×4 at 0.0000 0.0000 0.0000; neighbours 4 Pt at 3.02 Å, 2 Sb at 3.32 Å, 8 Tb at 3.47 Å
Tb ×16 at 0.1582 0.6582 0.1394; neighbours 3 Pt at 2.92–2.95 Å, 2 Sb at 3.28 Å, 11 Tb at 3.47–4.14 Å
Sb ×4 at 0.0000 0.0000 0.2500; neighbours 10 Tb at 3.28–3.32 Å
Pt ×8 at 0.6365 0.1365 0.0000; neighbours 8 Tb at 2.92–3.02 Å, 1 Pt at 3.00 Å
Volume 200.9 Å³ per formula unit, formation energy -1.034 eV/atom

---

### Ce4ZrO10
Space group I4/mmm (No. 139), 30 atoms in the conventional cell
Cell: a = 3.762 Å, c = 26.693 Å
Ce ×4 at 0.0000 0.0000 0.4026; neighbours 8 O at 2.32 Å
Ce ×4 at 0.5000 0.5000 0.3009; neighbours 8 O at 2.32 Å
Zr ×2 at 0.0000 0.0000 0.0000; neighbours 8 O at 2.25 Å
O ×8 at 0.0000 0.5000 0.0465; neighbours 2 Zr at 2.25 Å, 2 Ce at 2.32 Å
O ×4 at 0.0000 0.5000 0.2500; neighbours 4 Ce at 2.32 Å
O ×8 at 0.5000 0.0000 0.1483; neighbours 4 Ce at 2.32 Å
Volume 188.9 Å³ per formula unit, formation energy -3.774 eV/atom

---

### Mg14CeCu
Space group P-6m2 (No. 187), 16 atoms in the conventional cell
Cell: a = 6.453 Å, c = 10.191 Å
Ce ×1 at 0.6667 0.3333 0.5000; neighbours 12 Mg at 3.23–3.26 Å
Mg ×3 at 0.6586 0.8293 0.0000; neighbours 10 Mg at 3.06–3.30 Å, 2 Cu at 3.23 Å
Mg ×3 at 0.6855 0.8427 0.5000; neighbours 10 Mg at 3.04–3.41 Å, 2 Ce at 3.23 Å
Mg ×6 at 0.8286 0.1714 0.2339; neighbours 1 Cu at 2.99 Å, 10 Mg at 3.06–3.32 Å, 1 Ce at 3.26 Å
Mg ×2 at 0.3333 0.6667 0.2637; neighbours 12 Mg at 3.11–3.24 Å
Cu ×1 at 0.6667 0.3333 0.0000; neighbours 12 Mg at 2.99–3.23 Å
Volume 367.5 Å³ per formula unit, formation energy 0.037 eV/atom

---

### K2CuCr2P2O14
Space group P2_1 (No. 4), 42 atoms in the conventional cell
Cell: a = 8.603 Å, b = 6.915 Å, c = 9.542 Å, β = 91.77 °
K ×2 at 0.0654 0.6448 0.7869; neighbours 11 O at 2.72–3.32 Å
K ×2 at 0.4048 0.3731 0.1983; neighbours 11 O at 2.71–3.47 Å
Cr ×2 at 0.8542 0.6340 0.1499; neighbours 4 O at 1.60–1.84 Å
Cr ×2 at 0.6444 0.3832 0.8547; neighbours 4 O at 1.60–1.88 Å
Cu ×2 at 0.7543 0.4869 0.4959; neighbours 4 O at 1.82–1.87 Å
P ×2 at 0.0655 0.6181 0.3921; neighbours 4 O at 1.48–1.57 Å
P ×2 at 0.4372 0.3525 0.5953; neighbours 4 O at 1.50–1.59 Å
O ×2 at 0.9765 0.7538 0.2861; neighbours 1 P at 1.56 Å, 1 Cr at 1.84 Å, 1 K at 2.81 Å
O ×2 at 0.5170 0.2528 0.7226; neighbours 1 P at 1.54 Å, 1 Cr at 1.88 Å, 1 K at 2.81 Å
O ×2 at 0.9557 0.5239 0.0365; neighbours 1 Cr at 1.60 Å, 2 K at 2.72–3.12 Å
O ×2 at 0.5420 0.5099 0.9585; neighbours 1 Cr at 1.61 Å, 2 K at 2.77–2.97 Å
O ×2 at 0.7511 0.5255 0.7629; neighbours 1 Cr at 1.62 Å, 2 K at 2.78–2.83 Å
O ×2 at 0.7503 0.4762 0.2330; neighbours 1 Cr at 1.63 Å, 2 K at 2.80–3.06 Å
O ×2 at 0.7524 0.8031 0.0778; neighbours 1 Cr at 1.60 Å, 2 K at 2.96–3.10 Å
O ×2 at 0.7420 0.2209 0.9377; neighbours 1 Cr at 1.60 Å, 2 K at 2.99–3.11 Å
O ×2 at 0.8695 0.9486 0.6806; neighbours 1 P at 1.48 Å, 2 K at 2.71–2.86 Å
O ×2 at 0.6210 0.0417 0.3280; neighbours 1 P at 1.59 Å, 2 K at 3.03–3.18 Å
O ×2 at 0.9556 0.5651 0.5142; neighbours 1 P at 1.57 Å, 1 Cu at 1.82 Å, 1 K at 2.80 Å
O ×2 at 0.5454 0.4109 0.4793; neighbours 1 P at 1.52 Å, 1 Cu at 1.87 Å, 1 K at 2.92 Å
O ×2 at 0.1987 0.7331 0.4698; neighbours 1 P at 1.56 Å, 1 Cu at 1.83 Å, 1 K at 3.32 Å
O ×2 at 0.3011 0.2418 0.5340; neighbours 1 P at 1.50 Å, 1 Cu at 1.85 Å, 1 K at 3.47 Å
Volume 283.7 Å³ per formula unit, formation energy -1.793 eV/atom

---

## MgSm2 polymorphs (±0.5 kcal/mol)

A) Cmcm, 88.3 Å³ per formula unit, energy above the lowest 0.0 kcal/mol; a = 3.731 Å, b = 17.153 Å, c = 5.516 Å
   Sm (0.500, 0.411, 0.250): 6 Mg at 3.30–3.35 Å, 8 Sm at 3.64–4.12 Å
   Sm (0.500, 0.729, 0.250): 2 Mg at 3.30 Å, 10 Sm at 3.41–3.73 Å
   Mg (0.000, 0.570, 0.250): 8 Sm at 3.30–3.35 Å
B) I4/mmm, 88.9 Å³ per formula unit, energy above the lowest 0.5 kcal/mol; a = 3.755 Å, c = 12.606 Å
   Sm (0.000, 0.000, 0.156): 4 Mg at 3.30 Å, 9 Sm at 3.56–3.93 Å
   Mg (0.000, 0.000, 0.500): 8 Sm at 3.30 Å

---

## Isostructural Mg2ASm, A = La, Pr, Nd, Ho and Lu, Fm-3m (No. 225) (±0.05 eV per atom)

| compound | a (Å) | A–Mg distance (Å) | formation energy from the elements (eV per formula unit) |
| --- | --- | --- | --- |
| Mg2LaSm | 7.782 | 3.37 | -0.46 |
| Mg2PrSm | 7.695 | 3.33 | -0.47 |
| Mg2NdSm | 7.675 | 3.32 | -0.46 |
| Mg2HoSm | 7.573 | 3.28 | -0.43 |
| Mg2LuSm | 7.531 | 3.26 | -0.36 |

---

## Relaxed crystal structure

MgSm
Space group Pm-3m (No. 221), 2 atoms in the conventional cell
Cell: a = 3.822 Å
Sm ×1 at 0.0000 0.0000 0.0000; neighbours 8 Mg at 3.31 Å, 6 Sm at 3.82 Å
Mg ×1 at 0.5000 0.5000 0.5000; neighbours 8 Sm at 3.31 Å
Volume 55.9 Å³ per formula unit, formation energy -0.23 eV per formula unit

---

## Mg3Sm polymorphs (±0.6 kcal/mol)

a) P6_3/mmc, 101.1 Å³ per formula unit, relative energy 1.4 kcal/mol; a = 6.707 Å, c = 5.188 Å
   Sm (0.667, 0.333, 0.250): 12 Mg at 3.27–3.35 Å, 6 Sm at 4.66 Å
   Mg (0.162, 0.325, 0.250): 8 Mg at 3.21–3.44 Å, 4 Sm at 3.27–3.35 Å
b) Fm-3m, 98.1 Å³ per formula unit, relative energy 0.0 kcal/mol; a = 7.320 Å
   Sm (0.500, 0.500, 0.000): 14 Mg at 3.17–3.66 Å
   Mg (0.000, 0.500, 0.000): 8 Mg at 3.17 Å, 6 Sm at 3.66 Å
   Mg (0.250, 0.750, 0.750): 4 Mg at 3.17 Å, 4 Sm at 3.17 Å